Relaxed crystal structures (computed, ±1.2 kcal/mol per atom)

ErPt2Si2
Space group Fmmm (No. 69), 20 atoms in the conventional cell
Cell: a = 5.588 Å, b = 6.103 Å, c = 9.771 Å
Er ×4 at 0.0000 0.5000 0.5000; neighbours 10 Si at 3.02–3.73 Å, 8 Pt at 3.20 Å, 4 Er at 4.14 Å
Si ×8 at 0.5000 0.0000 0.1178; neighbours 1 Si at 2.30 Å, 4 Pt at 2.44 Å, 5 Er at 3.02–3.73 Å
Pt ×8 at 0.2500 0.2500 0.2500; neighbours 4 Si at 2.44 Å, 4 Pt at 2.79–3.05 Å, 4 Er at 3.20 Å
Volume 83.3 Å³ per formula unit, formation energy -117 kcal/mol

---

Rb5K3Mo12O40
Space group P1 (No. 1), 60 atoms in the conventional cell
Cell: a = 8.173 Å, b = 10.828 Å, c = 11.062 Å, α = 84.95 °, β = 82.93 °, γ = 78.43 °
K ×1 at 0.6680 0.3103 0.5387; neighbours 9 O at 2.64–3.45 Å
K ×1 at 0.8320 0.1901 0.9643; neighbours 9 O at 2.65–3.47 Å
K ×1 at 0.3328 0.6875 0.4611; neighbours 9 O at 2.64–3.44 Å
Rb ×1 at 0.3246 0.4452 0.8595; neighbours 10 O at 2.90–3.43 Å
Rb ×1 at 0.8247 0.9436 0.3624; neighbours 10 O at 2.90–3.33 Å
Rb ×1 at 0.6762 0.5568 0.1374; neighbours 10 O at 2.91–3.36 Å
Rb ×1 at 0.1745 0.0537 0.6404; neighbours 11 O at 2.91–3.76 Å
Rb ×1 at 0.1671 0.8100 0.0368; neighbours 10 O at 2.70–3.60 Å
Mo ×1 at 0.6545 0.9120 0.0591; neighbours 6 O at 1.72–2.36 Å
Mo ×1 at 0.1561 0.4101 0.5593; neighbours 6 O at 1.72–2.33 Å
Mo ×1 at 0.3442 0.0932 0.9422; neighbours 6 O at 1.72–2.38 Å
Mo ×1 at 0.8428 0.5874 0.4396; neighbours 6 O at 1.72–2.33 Å
Mo ×1 at 0.8724 0.4603 0.7742; neighbours 6 O at 1.71–2.32 Å
Mo ×1 at 0.3751 0.9589 0.2773; neighbours 6 O at 1.71–2.32 Å
Mo ×1 at 0.1274 0.5377 0.2259; neighbours 6 O at 1.71–2.31 Å
Mo ×1 at 0.6254 0.0415 0.7253; neighbours 6 O at 1.71–2.31 Å
Mo ×1 at 0.4595 0.2441 0.2104; neighbours 6 O at 1.70–2.53 Å
Mo ×1 at 0.9571 0.7450 0.6998; neighbours 6 O at 1.70–2.46 Å
Mo ×1 at 0.5425 0.7566 0.7904; neighbours 6 O at 1.70–2.54 Å
Mo ×1 at 0.0422 0.2535 0.2954; neighbours 6 O at 1.70–2.49 Å
O ×1 at 0.7633 0.6382 0.7647; neighbours 3 Mo at 1.95–2.16 Å
O ×1 at 0.2637 0.1362 0.2712; neighbours 3 Mo at 1.95–2.17 Å
O ×1 at 0.2378 0.3608 0.2350; neighbours 3 Mo at 1.95–2.17 Å
O ×1 at 0.7359 0.8636 0.7281; neighbours 3 Mo at 1.96–2.15 Å
O ×1 at 0.5590 0.3295 0.0953; neighbours 1 Mo at 1.73 Å, 1 K at 2.76 Å, 2 Rb at 2.91–3.43 Å
O ×1 at 0.0543 0.8301 0.5831; neighbours 1 Mo at 1.73 Å, 1 K at 2.75 Å, 2 Rb at 2.93–3.27 Å
O ×1 at 0.4502 0.6670 0.9057; neighbours 1 Mo at 1.72 Å, 3 Rb at 2.83–3.34 Å
O ×1 at 0.9423 0.1686 0.4105; neighbours 1 Mo at 1.72 Å, 1 K at 2.76 Å, 2 Rb at 2.90–3.36 Å
O ×1 at 0.7016 0.3895 0.7761; neighbours 1 Mo at 1.72 Å, 2 K at 2.89–2.99 Å, 1 Rb at 3.06 Å
O ×1 at 0.2033 0.8889 0.2798; neighbours 1 Mo at 1.72 Å, 1 K at 2.95 Å, 2 Rb at 2.96–3.07 Å
O ×1 at 0.2985 0.6083 0.2243; neighbours 1 Mo at 1.72 Å, 1 K at 2.89 Å, 2 Rb at 3.01–3.07 Å
O ×1 at 0.7974 0.1110 0.7238; neighbours 1 Mo at 1.72 Å, 2 K at 2.93–2.97 Å, 1 Rb at 3.06 Å
O ×1 at 0.9099 0.4435 0.9238; neighbours 1 Mo at 1.71 Å, 1 K at 2.92 Å, 2 Rb at 3.03–3.38 Å
O ×1 at 0.4165 0.9390 0.4260; neighbours 1 Mo at 1.71 Å, 1 K at 2.92 Å, 2 Rb at 3.07–3.33 Å
O ×1 at 0.0900 0.5534 0.0762; neighbours 1 Mo at 1.71 Å, 3 Rb at 2.95–3.36 Å
O ×1 at 0.5849 0.0624 0.5764; neighbours 1 Mo at 1.71 Å, 1 K at 2.88 Å, 2 Rb at 3.08–3.36 Å
O ×1 at 0.0592 0.5760 0.6864; neighbours 3 Mo at 1.86–2.33 Å, 1 Rb at 3.11 Å, 1 K at 3.44 Å
O ×1 at 0.5598 0.0760 0.1928; neighbours 3 Mo at 1.86–2.36 Å, 1 Rb at 3.09 Å, 1 K at 3.47 Å
O ×1 at 0.9407 0.4224 0.3113; neighbours 3 Mo at 1.86–2.33 Å, 1 Rb at 3.12 Å, 1 K at 3.45 Å
O ×1 at 0.4407 0.9243 0.8114; neighbours 3 Mo at 1.86–2.38 Å, 2 Rb at 3.10–3.46 Å
O ×1 at 0.0363 0.7778 0.8259; neighbours 1 Mo at 1.70 Å, 2 Rb at 2.76–3.76 Å
O ×1 at 0.5366 0.2737 0.3387; neighbours 1 Mo at 1.70 Å, 1 K at 2.67 Å
O ×1 at 0.9656 0.2231 0.1671; neighbours 1 Mo at 1.70 Å, 1 K at 2.69 Å
O ×1 at 0.4611 0.7282 0.6635; neighbours 1 Mo at 1.70 Å, 1 K at 2.69 Å
O ×1 at 0.8809 0.4608 0.5637; neighbours 3 Mo at 1.86–2.32 Å, 1 K at 2.66 Å
O ×1 at 0.3835 0.9659 0.0664; neighbours 3 Mo at 1.87–2.32 Å, 1 Rb at 2.74 Å
O ×1 at 0.1179 0.5370 0.4354; neighbours 3 Mo at 1.86–2.31 Å, 1 K at 2.68 Å
O ×1 at 0.6171 0.0401 0.9353; neighbours 3 Mo at 1.87–2.31 Å, 1 K at 2.68 Å
O ×1 at 0.6893 0.7811 0.9742; neighbours 2 Mo at 1.73–2.54 Å, 1 Rb at 2.91 Å
O ×1 at 0.1843 0.2783 0.4762; neighbours 2 Mo at 1.73–2.49 Å, 1 Rb at 2.91 Å
O ×1 at 0.3141 0.2242 0.0263; neighbours 2 Mo at 1.72–2.53 Å, 1 Rb at 2.90 Å
O ×1 at 0.8125 0.7189 0.5238; neighbours 2 Mo at 1.73–2.46 Å, 1 Rb at 2.90 Å
O ×1 at 0.3525 0.4226 0.5927; neighbours 1 Mo at 1.72 Å, 2 K at 2.64–3.08 Å, 1 Rb at 2.96 Å
O ×1 at 0.8473 0.9294 0.0953; neighbours 1 Mo at 1.72 Å, 2 Rb at 2.70–2.95 Å, 1 K at 3.04 Å
O ×1 at 0.6470 0.5745 0.4055; neighbours 1 Mo at 1.72 Å, 2 K at 2.64–3.08 Å, 1 Rb at 2.97 Å
O ×1 at 0.1485 0.0788 0.9088; neighbours 1 Mo at 1.73 Å, 1 K at 2.65 Å, 2 Rb at 2.98–3.11 Å
O ×1 at 0.0644 0.3401 0.7159; neighbours 2 Mo at 1.91–1.95 Å, 2 Rb at 3.21–3.23 Å
O ×1 at 0.5645 0.8387 0.2147; neighbours 2 Mo at 1.91–1.95 Å, 2 Rb at 3.17–3.26 Å
O ×1 at 0.9349 0.6584 0.2837; neighbours 2 Mo at 1.91–1.95 Å, 3 Rb at 3.20–3.60 Å
O ×1 at 0.4339 0.1623 0.7854; neighbours 2 Mo at 1.92–1.94 Å, 2 Rb at 3.16–3.26 Å
Volume 949.8 Å³ per formula unit, formation energy -2949 kcal/mol

---

GdPd2Pt
Space group P4/mmm (No. 123), 4 atoms in the conventional cell
Cell: a = 4.092 Å, c = 4.056 Å
Gd ×1 at 0.0000 0.0000 0.0000; neighbours 8 Pd at 2.88 Å, 4 Pt at 2.89 Å, 6 Gd at 4.06–4.09 Å
Pd ×2 at 0.5000 0.0000 0.5000; neighbours 4 Pt at 2.88 Å, 4 Gd at 2.88 Å, 4 Pd at 2.89 Å
Pt ×1 at 0.5000 0.5000 0.0000; neighbours 8 Pd at 2.88 Å, 4 Gd at 2.89 Å
Volume 67.9 Å³ per formula unit, formation energy -84 kcal/mol

---

CuSnF6
Space group P-1 (No. 2), 8 atoms in the conventional cell
Cell: a = 5.018 Å, b = 5.070 Å, c = 5.386 Å, α = 63.02 °, β = 89.70 °, γ = 61.89 °
Cu ×1 at 0.0000 0.0000 0.0000; neighbours 6 F at 1.93–2.19 Å
Sn ×1 at 0.5000 0.0000 0.5000; neighbours 6 F at 1.92–1.97 Å
F ×2 at 0.7552 0.8667 0.2504; neighbours 1 Cu at 1.93 Å, 1 Sn at 1.97 Å
F ×2 at 0.5967 0.5298 0.7354; neighbours 1 Sn at 1.92 Å, 1 Cu at 2.19 Å
F ×2 at 0.1264 0.1224 0.2491; neighbours 1 Cu at 1.93 Å, 1 Sn at 1.97 Å
Volume 103.9 Å³ per formula unit, formation energy -439 kcal/mol